## MgSeO4 polymorphs (calculated, ±0.9 kcal/mol)

1) Cmcm, 71.3 Å³ per formula unit, energy above the lowest 0.0 kcal/mol
   Mg: 6 O at 2.01–2.13 Å
   Se: 4 O at 1.61–1.65 Å
   O: 1 Se at 1.65 Å, 2 Mg at 2.13 Å
   O: 1 Se at 1.61 Å, 1 Mg at 2.01 Å

2) Pnma, 73.4 Å³ per formula unit, energy above the lowest 0.2 kcal/mol
   Mg: 6 O at 1.99–2.24 Å
   Se: 4 O at 1.62–1.65 Å
   O: 1 Se at 1.64 Å, 2 Mg at 2.24 Å
   O: 1 Se at 1.62 Å, 1 Mg at 1.99 Å
   O: 1 Se at 1.65 Å, 2 Mg at 2.09 Å

## Solid-state reactions, energies at 0 K

3 MgSe + 2 NdN → Mg3N2 + Nd2Se3   -11 ± 30 kJ/mol
3 Li2S + 2 GaCl3 → 6 LiCl + Ga2S3   -493 ± 40 kJ/mol
3 LiF + ScCl3 → 3 LiCl + ScF3   -72 ± 7 kJ/mol
2 K3N + Sc2O3 → 3 K2O + 2 ScN   -324 ± 40 kJ/mol
2 MgTe + HfBr4 → 2 MgBr2 + HfTe2   -187 ± 30 kJ/mol
12 NaCl + Hf3N4 → 4 Na3N + 3 HfCl4   3451 ± 100 kJ/mol
2 Nd2Te3 + Hf3N4 → 4 NdN + 3 HfTe2   774 ± 60 kJ/mol
2 Ag3N + 3 MgTe → 3 Ag2Te + Mg3N2   -551 ± 50 kJ/mol
3 Li2O + 2 NdI3 → 6 LiI + Nd2O3   -449 ± 30 kJ/mol
Nd2S3 + 2 LuCl3 → 2 NdCl3 + Lu2S3   -129 ± 30 kJ/mol

3 MgSe + 2 LuI3 -> 3 MgI2 + Lu2Se3   -1.33 ± 0.4 eV
2 AgI + ZnTe -> Ag2Te + ZnI2   -0.09 ± 0.18 eV
2 MgTe + ZrBr4 -> 2 MgBr2 + ZrTe2   -2.17 ± 0.3 eV
6 CsI + La2O3 -> 3 Cs2O + 2 LaI3   15.72 ± 0.3 eV